# Crystal structures (computed, ±0.7 kcal/mol per atom)

### Al2Si2O9
Space group P1 (No. 1), 13 atoms in the conventional cell
Cell: a = 5.193 Å, b = 5.230 Å, c = 7.100 Å, α = 73.88 °, β = 82.43 °, γ = 60.34 °
Al ×1 at 0.0042 0.5755 0.5518; neighbours 6 O at 1.84–1.92 Å
Al ×1 at 0.3705 0.8423 0.5521; neighbours 6 O at 1.84–1.93 Å
Si ×1 at 0.3327 0.3981 0.9488; neighbours 4 O at 1.60–1.63 Å
Si ×1 at 0.6759 0.7105 0.9514; neighbours 4 O at 1.60–1.64 Å
O ×1 at 0.2927 0.5445 0.7122; neighbours 1 Si at 1.63 Å, 2 Al at 1.84–1.92 Å
O ×1 at 0.6894 0.7475 0.7138; neighbours 1 Si at 1.64 Å, 2 Al at 1.85–1.92 Å
O ×1 at 0.0066 0.4868 0.0361; neighbours 2 Si at 1.60 Å
O ×1 at 0.5411 0.0363 0.9991; neighbours 2 Si at 1.61 Å
O ×1 at 0.4709 0.5544 0.0394; neighbours 2 Si at 1.61 Å
O ×1 at 0.0887 0.1756 0.6383; neighbours 2 Al at 1.84 Å
O ×1 at 0.6869 0.6532 0.3943; neighbours 2 Al at 1.86–1.92 Å
O ×1 at 0.0735 0.8834 0.3920; neighbours 2 Al at 1.86–1.93 Å
O ×1 at 0.2805 0.2445 0.4582; neighbours 2 Al at 1.85 Å
Volume 161.0 Å³ per formula unit, formation energy -731 kcal/mol

### AlSi4O10
Space group C2 (No. 5), 30 atoms in the conventional cell
Cell: a = 13.384 Å, b = 6.217 Å, c = 4.867 Å, β = 92.35 °
Al ×2 at 0.5000 0.0420 0.5000; neighbours 4 O at 1.69–1.78 Å
Si ×4 at 0.1409 0.1461 0.7113; neighbours 4 O at 1.60–1.65 Å
Si ×4 at 0.3469 0.3604 0.7982; neighbours 4 O at 1.58–1.62 Å
O ×4 at 0.2347 0.2737 0.8444; neighbours 2 Si at 1.60–1.62 Å
O ×4 at 0.1113 0.9490 0.9056; neighbours 2 Si at 1.61 Å
O ×4 at 0.3381 0.5644 0.5918; neighbours 2 Si at 1.60–1.62 Å
O ×4 at 0.0473 0.3194 0.6938; neighbours 1 Si at 1.65 Å, 1 Al at 1.78 Å
O ×4 at 0.4157 0.1782 0.6829; neighbours 1 Si at 1.58 Å, 1 Al at 1.69 Å
Volume 202.3 Å³ per formula unit, formation energy -1024 kcal/mol

### AlSi2O6
Space group C2/c (No. 15), 72 atoms in the conventional cell
Cell: a = 5.213 Å, b = 9.032 Å, c = 18.500 Å, β = 93.41 °
Al ×8 at 0.2219 0.4074 1.0000; neighbours 6 O at 1.83–1.90 Å
Si ×8 at 0.1340 0.2395 0.1462; neighbours 4 O at 1.61–1.63 Å
Si ×8 at 0.6180 0.0670 0.1466; neighbours 4 O at 1.61–1.63 Å
O ×8 at 0.1640 0.2492 0.0591; neighbours 1 Si at 1.63 Å, 2 Al at 1.83–1.90 Å
O ×8 at 0.5623 0.0482 0.0593; neighbours 1 Si at 1.63 Å, 2 Al at 1.83–1.90 Å
O ×8 at 0.5488 0.4587 0.0358; neighbours 1 O at 1.58 Å, 2 Al at 1.85 Å
O ×8 at 0.8593 0.1741 0.1651; neighbours 2 Si at 1.61 Å
O ×8 at 0.3620 0.1343 0.1788; neighbours 2 Si at 1.61 Å
O ×8 at 0.1702 0.4037 0.1793; neighbours 2 Si at 1.61 Å
Volume 108.7 Å³ per formula unit, formation energy -629 kcal/mol

### Al8Si3O18
Space group P1 (No. 1), 29 atoms in the conventional cell
Cell: a = 2.797 Å, b = 9.573 Å, c = 13.012 Å, α = 72.38 °, β = 87.82 °, γ = 89.41 °
Al ×1 at 0.0103 0.0191 0.9635; neighbours 6 O at 1.77–2.04 Å
Al ×1 at 0.0467 0.0360 0.5710; neighbours 4 O at 1.72–1.82 Å
Al ×1 at 0.3801 0.6370 0.3503; neighbours 4 O at 1.70–1.78 Å
Al ×1 at 0.6451 0.7372 0.5417; neighbours 5 O at 1.78–1.93 Å
Al ×1 at 0.4993 0.1774 0.3469; neighbours 4 O at 1.69–1.76 Å
Al ×1 at 0.5442 0.1625 0.7445; neighbours 5 O at 1.85–1.90 Å
Al ×1 at 0.0824 0.4750 0.7301; neighbours 5 O at 1.77–2.02 Å
Al ×1 at 0.9548 0.4747 0.2083; neighbours 5 O at 1.80–1.92 Å
Si ×1 at 0.4982 0.7102 0.0009; neighbours 4 O at 1.63–1.65 Å
Si ×1 at 0.4836 0.9630 0.1972; neighbours 4 O at 1.55–1.69 Å
Si ×1 at 0.5081 0.3229 0.9618; neighbours 4 O at 1.61–1.65 Å
O ×1 at 0.0090 0.6846 0.9452; neighbours 2 Si at 1.63 Å
O ×1 at 0.1193 0.8581 0.5637; neighbours 3 Al at 1.74–1.93 Å
O ×1 at 0.8950 0.5401 0.3245; neighbours 3 Al at 1.75–1.80 Å
O ×1 at 0.9871 0.1499 0.4324; neighbours 3 Al at 1.75–1.82 Å
O ×1 at 0.5038 0.8801 0.0008; neighbours 1 Si at 1.63 Å, 2 Al at 1.88–1.90 Å
O ×1 at 0.6000 0.5830 0.6591; neighbours 3 Al at 1.78–1.84 Å
O ×1 at 0.1819 0.6831 0.4641; neighbours 3 Al at 1.74–1.93 Å
O ×1 at 0.4830 0.7935 0.2467; neighbours 1 Si at 1.55 Å, 1 Al at 1.70 Å
O ×1 at 0.5338 0.4337 0.8413; neighbours 1 Si at 1.61 Å, 2 Al at 1.90–2.02 Å
O ×1 at 0.4840 0.0489 0.2822; neighbours 1 Si at 1.57 Å, 1 Al at 1.69 Å
O ×1 at 0.4702 0.5867 0.1206; neighbours 1 Si at 1.65 Å, 2 Al at 1.91–1.92 Å
O ×1 at 0.4554 0.3472 0.2489; neighbours 3 Al at 1.74–1.83 Å
O ×1 at 0.5366 0.0856 0.6298; neighbours 3 Al at 1.72–1.85 Å
O ×1 at 0.5101 0.1550 0.9573; neighbours 1 Si at 1.63 Å, 2 Al at 1.89 Å
O ×1 at 0.0561 0.3004 0.7094; neighbours 3 Al at 1.77–1.90 Å
O ×1 at 0.0309 0.0504 0.8220; neighbours 3 Al at 1.77–1.87 Å
O ×1 at 0.9944 0.0087 0.1224; neighbours 2 Si at 1.68 Å, 1 Al at 2.04 Å
O ×1 at 0.9966 0.3460 0.0213; neighbours 2 Si at 1.65 Å
Volume 331.8 Å³ per formula unit, formation energy -2192 kcal/mol

### Al2Si2O9
Space group Cc (No. 9), 104 atoms in the conventional cell
Cell: a = 5.194 Å, b = 9.089 Å, c = 27.666 Å, β = 90.10 °
Al ×4 at 0.4216 0.3419 0.4999; neighbours 6 O at 1.84–1.92 Å
Al ×4 at 0.9220 0.4755 0.4999; neighbours 6 O at 1.84–1.93 Å
Al ×4 at 0.3946 0.0251 0.7478; neighbours 6 O at 1.84–1.92 Å
Al ×4 at 0.8956 0.1586 0.7480; neighbours 6 O at 1.84–1.93 Å
Si ×4 at 0.7342 0.3296 0.5977; neighbours 4 O at 1.60–1.63 Å
Si ×4 at 0.2344 0.4864 0.5984; neighbours 4 O at 1.61–1.64 Å
Si ×4 at 0.5839 0.1702 0.8460; neighbours 4 O at 1.60–1.64 Å
Si ×4 at 0.0840 0.0129 0.8461; neighbours 4 O at 1.60–1.64 Å
O ×4 at 0.2239 0.4592 0.5398; neighbours 1 Si at 1.64 Å, 2 Al at 1.85–1.92 Å
O ×4 at 0.7235 0.3572 0.5394; neighbours 1 Si at 1.63 Å, 2 Al at 1.85–1.91 Å
O ×4 at 0.7695 0.1584 0.6102; neighbours 2 Si at 1.61 Å
O ×4 at 0.9672 0.4251 0.6194; neighbours 2 Si at 1.60 Å
O ×4 at 0.4696 0.3917 0.6199; neighbours 2 Si at 1.61 Å
O ×4 at 0.0944 0.0412 0.7877; neighbours 1 Si at 1.64 Å, 2 Al at 1.85–1.92 Å
O ×4 at 0.5941 0.1422 0.7876; neighbours 1 Si at 1.64 Å, 2 Al at 1.85–1.92 Å
O ×4 at 0.5452 0.3416 0.8577; neighbours 2 Si at 1.60 Å
O ×4 at 0.8514 0.1094 0.8677; neighbours 2 Si at 1.61 Å
O ×4 at 0.3514 0.0737 0.8677; neighbours 2 Si at 1.61 Å
O ×4 at 0.3241 0.1586 0.5215; neighbours 2 Al at 1.84 Å
O ×4 at 0.2000 0.1488 0.7085; neighbours 2 Al at 1.86–1.93 Å
O ×4 at 0.7010 0.0346 0.7089; neighbours 2 Al at 1.86–1.92 Å
O ×4 at 0.8007 0.3417 0.7249; neighbours 2 Al at 1.85 Å
O ×4 at 0.9942 0.3419 0.7693; neighbours 2 Al at 1.84 Å
O ×4 at 0.6128 0.1515 0.9614; neighbours 2 Al at 1.86–1.92 Å
O ×4 at 0.1127 0.0308 0.9614; neighbours 2 Al at 1.86–1.93 Å
O ×4 at 0.0145 0.3414 0.9767; neighbours 2 Al at 1.85 Å
Volume 163.3 Å³ per formula unit, formation energy -731 kcal/mol

### Al10Si2O19
Space group Cmc2_1 (No. 36), 124 atoms in the conventional cell
Cell: a = 5.850 Å, b = 29.852 Å, c = 7.574 Å
Al ×8 at 0.2427 0.9408 0.9936; neighbours 6 O at 1.84–2.05 Å
Al ×4 at 0.5000 0.5305 0.8397; neighbours 4 O at 1.73–1.74 Å
Al ×4 at 0.0000 0.5248 0.8224; neighbours 4 O at 1.71–1.87 Å
Al ×4 at 0.0000 0.7818 0.8212; neighbours 5 O at 1.79–2.09 Å
Al ×4 at 0.0000 0.8554 0.1905; neighbours 4 O at 1.68–1.85 Å
Al ×4 at 0.0000 0.6017 0.1640; neighbours 4 O at 1.71–1.82 Å
Al ×4 at 0.5000 0.6024 0.1700; neighbours 4 O at 1.69–1.87 Å
Al ×8 at 0.7455 0.8103 0.5073; neighbours 6 O at 1.85–1.95 Å
Si ×4 at 0.0000 0.6196 0.7835; neighbours 4 O at 1.59–1.67 Å
Si ×4 at 0.0000 0.7579 0.1832; neighbours 5 O at 1.65–2.00 Å
O ×4 at 0.0000 0.9215 0.4672; neighbours 2 Al at 1.69–1.73 Å
O ×4 at 0.5000 0.6955 0.5517; neighbours 1 Si at 1.71 Å, 2 Al at 1.85–1.87 Å
O ×4 at 0.5000 0.9199 0.4390; neighbours 1 Si at 1.67 Å, 2 Al at 1.82–1.87 Å
O ×8 at 0.2525 0.5319 0.7117; neighbours 3 Al at 1.71–1.84 Å
O ×8 at 0.7439 0.7698 0.7011; neighbours 1 Si at 1.65 Å, 2 Al at 1.79–1.90 Å
O ×8 at 0.7315 0.8488 0.3076; neighbours 1 Si at 1.66 Å, 2 Al at 1.81–1.90 Å
O ×8 at 0.7545 0.5911 0.2798; neighbours 3 Al at 1.71–1.88 Å
O ×4 at 0.0000 0.9761 0.9217; neighbours 3 Al at 1.74–1.85 Å
O ×4 at 0.0000 0.8352 0.6419; neighbours 4 Al at 1.87–2.09 Å
O ×4 at 0.5000 0.8422 0.5972; neighbours 3 Al at 1.75–1.85 Å
O ×4 at 0.0000 0.5990 0.5896; neighbours 1 Si at 1.59 Å, 2 Al at 2.05 Å
O ×4 at 0.5000 0.5979 0.5656; neighbours 3 Al at 1.68–1.91 Å
O ×4 at 0.0000 0.7841 0.3808; neighbours 1 Si at 1.69 Å, 2 Al at 1.93 Å
O ×4 at 0.5000 0.7708 0.4451; neighbours 3 Al at 1.83–1.92 Å, 1 Si at 2.00 Å
O ×4 at 0.0000 0.5256 0.4284; neighbours 3 Al at 1.71–1.87 Å
Volume 330.7 Å³ per formula unit, formation energy -2393 kcal/mol

### Al2Sn3Si3O12
Space group Ia-3d (No. 230), 160 atoms in the conventional cell
Cell: a = 12.149 Å
Al ×16 at 0.5000 0.5000 0.5000; neighbours 6 O at 1.94 Å
Si ×24 at 0.7500 0.1250 0.0000; neighbours 4 O at 1.65 Å
Sn ×24 at 0.2500 0.3750 0.5000; neighbours 8 O at 2.41–2.64 Å
O ×96 at 0.3504 0.0421 0.5384; neighbours 1 Si at 1.65 Å, 1 Al at 1.94 Å, 2 Sn at 2.41–2.64 Å
Volume 224.1 Å³ per formula unit, formation energy -1172 kcal/mol

### Sr2Al2SiO7
Space group P2_1 (No. 4), 24 atoms in the conventional cell
Cell: a = 5.243 Å, b = 7.807 Å, c = 7.819 Å, β = 90.36 °
Sr ×2 at 0.9838 0.1569 0.4225; neighbours 8 O at 2.45–3.08 Å
Sr ×2 at 0.9963 0.8349 0.0973; neighbours 8 O at 2.52–2.89 Å
Al ×2 at 0.5012 0.5004 0.2464; neighbours 4 O at 1.74–1.78 Å
Al ×2 at 0.5333 0.3587 0.6074; neighbours 4 O at 1.71–1.77 Å
Si ×2 at 0.5434 0.6424 0.8912; neighbours 4 O at 1.60–1.65 Å
O ×2 at 0.3372 0.0129 0.2504; neighbours 1 Si at 1.63 Å, 1 Al at 1.77 Å, 2 Sr at 2.56 Å
O ×2 at 0.2074 0.3580 0.6122; neighbours 1 Al at 1.71 Å, 3 Sr at 2.45–2.55 Å
O ×2 at 0.2391 0.6415 0.8952; neighbours 1 Si at 1.60 Å, 3 Sr at 2.53–2.74 Å
O ×2 at 0.6822 0.4149 0.4137; neighbours 2 Al at 1.74–1.76 Å, 2 Sr at 2.56–2.87 Å
O ×2 at 0.6815 0.5817 0.0714; neighbours 1 Si at 1.65 Å, 1 Al at 1.78 Å, 2 Sr at 2.58–2.89 Å
O ×2 at 0.3264 0.3283 0.1533; neighbours 1 Si at 1.64 Å, 1 Al at 1.78 Å, 2 Sr at 2.58–3.08 Å
O ×2 at 0.3137 0.6695 0.3208; neighbours 2 Al at 1.75–1.77 Å, 2 Sr at 2.55–2.73 Å
Volume 160.0 Å³ per formula unit, formation energy -963 kcal/mol